Crystal structures (computed, from a machine-learned potential, ±0.05 eV/atom)

ZrRhSb
Space group F-43m (No. 216), 12 atoms in the conventional cell
Cell: a = 6.247 Å
Zr ×4 at 0.0000 0.0000 0.5000; neighbours 4 Rh at 2.70 Å, 6 Sb at 3.12 Å
Sb ×4 at 0.5000 0.0000 0.5000; neighbours 4 Rh at 2.70 Å, 6 Zr at 3.12 Å
Rh ×4 at 0.2500 0.7500 0.7500; neighbours 4 Sb at 2.70 Å, 4 Zr at 2.70 Å
Volume 60.9 Å³ per formula unit, formation energy -1.095 eV/atom

GaTeCl
Space group Pnnm (No. 58), 12 atoms in the conventional cell
Cell: a = 5.812 Å, b = 14.315 Å, c = 4.067 Å
Ga ×4 at 0.5158 0.6864 0.0000; neighbours 1 Cl at 2.18 Å, 3 Te at 2.62 Å
Te ×4 at 0.2615 0.1545 0.0000; neighbours 3 Ga at 2.62 Å
Cl ×4 at 0.2379 0.4285 0.0000; neighbours 1 Ga at 2.18 Å
Volume 84.6 Å³ per formula unit, formation energy -0.873 eV/atom

Li2MoO3
Space group C2/m (No. 12), 24 atoms in the conventional cell
Cell: a = 5.150 Å, b = 8.375 Å, c = 5.225 Å, β = 108.68 °
Li ×4 at 0.0000 0.6617 0.5000; neighbours 6 O at 1.97–2.25 Å
Li ×2 at 0.5000 0.5000 0.5000; neighbours 6 O at 2.06–2.14 Å
Li ×2 at 0.0000 0.5000 0.0000; neighbours 6 O at 2.05–2.16 Å
Mo ×4 at 0.0000 0.1428 0.0000; neighbours 6 O at 1.98–2.13 Å, 1 Mo at 2.39 Å
O ×8 at 0.7431 0.3276 0.7767; neighbours 2 Mo at 1.98–2.13 Å, 4 Li at 2.05–2.25 Å
O ×4 at 0.2415 0.5000 0.7300; neighbours 4 Li at 1.97–2.16 Å, 2 Mo at 2.00 Å
Volume 53.4 Å³ per formula unit, formation energy -2.182 eV/atom

Mg2FeTa2O8
Space group C2/c (No. 15), 52 atoms in the conventional cell
Cell: a = 18.952 Å, b = 5.941 Å, c = 5.127 Å, β = 90.36 °
Mg ×8 at 0.2722 0.8566 0.2541; neighbours 6 O at 1.98–2.41 Å
Ta ×8 at 0.1165 0.8349 0.2442; neighbours 6 O at 1.83–2.33 Å
Fe ×4 at 0.5000 0.8500 0.2500; neighbours 6 O at 2.06–2.17 Å
O ×8 at 0.0715 0.8896 0.5782; neighbours 2 Ta at 1.94–2.03 Å, 1 Fe at 2.16 Å
O ×8 at 0.0598 0.6260 0.0863; neighbours 1 Ta at 1.83 Å, 2 Fe at 2.06–2.17 Å
O ×8 at 0.1866 0.8977 0.9535; neighbours 3 Mg at 2.01–2.41 Å, 2 Ta at 2.04–2.33 Å
O ×8 at 0.1915 0.3542 0.8805; neighbours 1 Ta at 1.94 Å, 3 Mg at 1.98–2.08 Å
Volume 144.3 Å³ per formula unit, formation energy -2.875 eV/atom

Mg5Si6
Space group P1 (No. 1), 22 atoms in the conventional cell
Cell: a = 5.268 Å, b = 5.292 Å, c = 14.578 Å, α = 85.34 °, β = 80.39 °, γ = 90.00 °
Mg ×1 at 0.9786 0.3172 0.9649; neighbours 6 Si at 2.72–3.11 Å, 6 Mg at 3.01–3.44 Å
Mg ×1 at 0.8681 0.2278 0.3907; neighbours 9 Si at 2.81–3.09 Å, 3 Mg at 3.07–3.20 Å
Mg ×1 at 0.7909 0.8107 0.2633; neighbours 6 Si at 2.67–2.95 Å, 3 Mg at 3.07–3.10 Å
Mg ×1 at 0.0415 0.1470 0.7394; neighbours 6 Si at 2.73–3.14 Å, 8 Mg at 3.14–3.44 Å
Mg ×1 at 0.7123 0.6418 0.7533; neighbours 7 Si at 2.71–3.04 Å, 6 Mg at 3.14–3.39 Å
Mg ×1 at 0.1051 0.7904 0.0661; neighbours 7 Si at 2.71–3.14 Å, 5 Mg at 2.91–3.40 Å
Mg ×1 at 0.3193 0.2286 0.5126; neighbours 5 Si at 2.67–3.07 Å, 5 Mg at 2.99–3.38 Å
Mg ×1 at 0.2894 0.6915 0.6183; neighbours 5 Si at 2.68–3.10 Å, 6 Mg at 2.99–3.40 Å
Mg ×1 at 0.4767 0.0965 0.8763; neighbours 4 Si at 2.72–3.10 Å, 7 Mg at 3.01–3.40 Å
Mg ×1 at 0.4839 0.1093 0.1276; neighbours 7 Si at 2.70–3.13 Å, 3 Mg at 2.91–3.34 Å
Si ×1 at 0.6138 0.6029 0.1249; neighbours 3 Si at 2.41–2.57 Å, 5 Mg at 2.67–3.09 Å
Si ×1 at 0.5149 0.5534 0.9703; neighbours 2 Si at 2.43–2.56 Å, 6 Mg at 2.73–3.13 Å
Si ×1 at 0.8533 0.9202 0.5699; neighbours 3 Si at 2.43–2.51 Å, 5 Mg at 2.76–3.14 Å
Si ×1 at 0.6580 0.7040 0.4524; neighbours 2 Si at 2.47–2.49 Å, 5 Mg at 2.74–3.07 Å
Si ×1 at 0.9563 0.2806 0.1595; neighbours 2 Si at 2.42–2.57 Å, 6 Mg at 2.77–3.07 Å
Si ×1 at 0.9066 0.8381 0.9059; neighbours 2 Si at 2.41–2.56 Å, 6 Mg at 2.71–2.87 Å
Si ×1 at 0.8534 0.4456 0.5703; neighbours 3 Si at 2.43–2.51 Å, 5 Mg at 2.74–3.12 Å
Si ×1 at 0.2471 0.4839 0.2434; neighbours 4 Si at 2.41–2.46 Å, 4 Mg at 2.86–3.14 Å
Si ×1 at 0.3970 0.1281 0.3335; neighbours 2 Si at 2.40–2.42 Å, 5 Mg at 2.67–2.97 Å
Si ×1 at 0.1960 0.5887 0.8044; neighbours 1 Si at 2.41 Å, 5 Mg at 2.68–2.78 Å
Si ×1 at 0.5590 0.1597 0.6757; neighbours 2 Si at 2.43 Å, 7 Mg at 2.73–3.10 Å
Si ×1 at 0.1753 0.7305 0.3808; neighbours 2 Si at 2.40–2.46 Å, 3 Mg at 2.87–3.09 Å
Volume 199.7 Å³ per formula unit, formation energy 0.112 eV/atom

Rb2MnCl4
Space group I4/mmm (No. 139), 14 atoms in the conventional cell
Cell: a = 5.001 Å, c = 16.056 Å
Rb ×4 at 0.5000 0.5000 0.8578; neighbours 9 Cl at 3.22–3.54 Å
Mn ×2 at 0.0000 0.0000 0.0000; neighbours 6 Cl at 2.50–2.53 Å
Cl ×4 at 0.0000 0.0000 0.8425; neighbours 1 Mn at 2.53 Å, 5 Rb at 3.22–3.54 Å
Cl ×4 at 0.0000 0.5000 0.0000; neighbours 2 Mn at 2.50 Å, 4 Rb at 3.39 Å
Volume 200.8 Å³ per formula unit, formation energy -2.074 eV/atom

---

CeNiGa3
Space group I4mm (No. 107), 10 atoms in the conventional cell
Cell: a = 4.199 Å, c = 10.154 Å
Ce ×2 at 0.5000 0.5000 0.4954
Ga ×4 at 0.0000 0.5000 0.2449
Ga ×2 at 0.0000 0.0000 0.4092
Ni ×2 at 0.5000 0.5000 0.1364
Volume 89.5 Å³ per formula unit, formation energy -0.722 eV/atom

RbLa2Ti3O9
Space group P-3m1 (No. 164), 15 atoms in the conventional cell
Cell: a = 5.549 Å, c = 6.750 Å
Rb ×1 at 0.0000 0.0000 0.5000
La ×2 at 0.6667 0.3333 0.8326
Ti ×1 at 0.0000 0.0000 0.0000
Ti ×2 at 0.6667 0.3333 0.3387
O ×6 at 0.8276 0.1724 0.1541
O ×3 at 0.5000 0.5000 0.5000
Volume 180.0 Å³ per formula unit, formation energy -3.375 eV/atom